# Crystal structures (computed, ±0.05 eV/atom)

Sr3VN3
Space group P6_3/m (No. 176), 14 atoms in the conventional cell
Cell: a = 7.685 Å, c = 5.339 Å
Sr ×6 at 0.9061 0.6306 0.2500; neighbours 5 N at 2.60–2.88 Å
V ×2 at 0.6667 0.3333 0.7500; neighbours 3 N at 1.82 Å
N ×6 at 0.8794 0.5877 0.7500; neighbours 1 V at 1.82 Å, 5 Sr at 2.60–2.88 Å
Volume 136.5 Å³ per formula unit, formation energy -0.960 eV/atom

Sr3WN3
Space group P6_3/m (No. 176), 14 atoms in the conventional cell
Cell: a = 7.904 Å, c = 5.313 Å
Sr ×6 at 0.9066 0.6495 0.2500; neighbours 5 N at 2.70–2.97 Å
W ×2 at 0.6667 0.3333 0.7500; neighbours 3 N at 1.86 Å
N ×6 at 0.8886 0.5791 0.7500; neighbours 1 W at 1.86 Å, 5 Sr at 2.70–2.97 Å
Volume 143.7 Å³ per formula unit, formation energy -0.841 eV/atom

SrWN3
Space group C2/m (No. 12), 20 atoms in the conventional cell
Cell: a = 12.088 Å, b = 3.821 Å, c = 6.631 Å, β = 103.20 °
Sr ×4 at 0.3830 0.0000 0.6654; neighbours 6 N at 2.59–2.71 Å
W ×4 at 0.1503 0.0000 0.8710; neighbours 6 N at 1.77–2.60 Å
N ×4 at 0.1534 0.0000 0.6049; neighbours 1 W at 1.77 Å, 3 Sr at 2.59–2.71 Å
N ×4 at 0.0074 0.0000 0.1104; neighbours 1 N at 1.43 Å, 2 W at 1.94–2.60 Å, 2 Sr at 2.59 Å
N ×4 at 0.3215 0.0000 0.0250; neighbours 3 W at 2.03–2.09 Å, 1 Sr at 2.65 Å
Volume 74.5 Å³ per formula unit, formation energy -0.590 eV/atom

Sr3Y2N4
Space group Pnna (No. 52), 36 atoms in the conventional cell
Cell: a = 6.317 Å, b = 12.325 Å, c = 9.953 Å
Sr ×8 at 0.6594 0.6728 0.3969; neighbours 4 N at 2.45–2.95 Å
Sr ×4 at 0.7500 0.0000 0.4319; neighbours 4 N at 2.62–2.97 Å
Y ×4 at 0.7500 0.0000 0.7875; neighbours 4 N at 2.27–2.30 Å
Y ×4 at 0.7057 0.7500 0.7500; neighbours 4 N at 2.21–2.35 Å
N ×8 at 0.9400 0.8792 0.6597; neighbours 2 Y at 2.30–2.35 Å, 4 Sr at 2.62–2.97 Å
N ×8 at 0.5364 0.8703 0.8749; neighbours 2 Y at 2.21–2.27 Å, 2 Sr at 2.45 Å
Volume 193.7 Å³ per formula unit, formation energy -0.923 eV/atom

Sr3Y3N5
Space group P-1 (No. 2), 22 atoms in the conventional cell
Cell: a = 6.604 Å, b = 7.994 Å, c = 9.369 Å, α = 105.82 °, β = 109.68 °, γ = 101.35 °
Sr ×2 at 0.7997 0.4359 0.5807; neighbours 4 N at 2.53–2.84 Å
Sr ×2 at 0.7010 0.8140 0.8700; neighbours 5 N at 2.52–2.99 Å
Sr ×2 at 0.6735 0.6152 0.1954; neighbours 6 N at 2.56–3.41 Å
Y ×2 at 0.8595 0.2934 0.9472; neighbours 4 N at 2.21–2.37 Å
Y ×2 at 0.7480 0.9643 0.5637; neighbours 4 N at 2.24–2.37 Å
Y ×2 at 0.2065 0.8863 0.7462; neighbours 4 N at 2.24–2.33 Å
N ×2 at 0.0222 0.0914 0.8224; neighbours 3 Y at 2.27–2.37 Å, 3 Sr at 2.63–2.99 Å
N ×2 at 0.8889 0.7228 0.5054; neighbours 2 Y at 2.31 Å, 3 Sr at 2.56–2.84 Å
N ×2 at 0.7804 0.5106 0.8554; neighbours 2 Y at 2.21–2.35 Å, 4 Sr at 2.53–3.41 Å
N ×2 at 0.4454 0.9110 0.6231; neighbours 3 Y at 2.24–2.37 Å, 2 Sr at 2.69–2.77 Å
N ×2 at 0.3322 0.7253 0.8981; neighbours 2 Y at 2.24 Å, 3 Sr at 2.52–3.39 Å
Volume 212.4 Å³ per formula unit, formation energy -1.124 eV/atom

Sr5ZnN4
Space group P-1 (No. 2), 80 atoms in the conventional cell
Cell: a = 10.782 Å, b = 12.103 Å, c = 14.785 Å, α = 94.63 °, β = 95.41 °, γ = 98.59 °
Sr ×2 at 0.1950 0.0606 0.2266; neighbours 2 N at 2.40–2.50 Å
Sr ×2 at 0.8183 0.0274 0.2602; neighbours 3 N at 2.40–3.07 Å
Sr ×2 at 0.2370 0.7200 0.0873; neighbours 3 N at 2.46–2.59 Å
Sr ×2 at 0.7577 0.3126 0.6465; neighbours 3 N at 2.41–2.81 Å
Sr ×2 at 0.1529 0.2786 0.8763; neighbours 4 N at 2.45–2.80 Å
Sr ×2 at 0.8969 0.7633 0.3763; neighbours 4 N at 2.42–2.78 Å
Sr ×2 at 0.3853 0.4549 0.7252; neighbours 3 N at 2.48–2.54 Å
Sr ×2 at 0.5505 0.7594 0.9908; neighbours 4 N at 2.51–2.71 Å
Sr ×2 at 0.4463 0.2507 0.5114; neighbours 3 N at 2.52–2.65 Å
Sr ×2 at 0.0019 0.5027 0.1666; neighbours 7 N at 2.50–3.17 Å
Sr ×2 at 0.1061 0.5235 0.6228; neighbours 7 N at 2.59–2.95 Å
Sr ×2 at 0.4868 0.9898 0.8775; neighbours 5 N at 2.52–2.86 Å
Sr ×2 at 0.5172 0.9989 0.3792; neighbours 5 N at 2.61–3.38 Å
Sr ×2 at 0.2797 0.7216 0.8322; neighbours 4 N at 2.60–2.72 Å
Sr ×2 at 0.7573 0.2341 0.4128; neighbours 5 N at 2.45–3.01 Å
Sr ×2 at 0.2972 0.4267 0.1260; neighbours 3 N at 2.42–2.61 Å
Sr ×2 at 0.8424 0.6757 0.6311; neighbours 3 N at 2.48–2.63 Å
Sr ×2 at 0.4687 0.2538 0.2703; neighbours 5 N at 2.60–2.75 Å
Sr ×2 at 0.7866 0.9971 0.0121; neighbours 3 N at 2.52–2.67 Å
Sr ×2 at 0.2174 0.0203 0.4682; neighbours 3 N at 2.49–2.66 Å
Zn ×2 at 0.3981 0.5102 0.9349; neighbours 1 N at 1.90 Å
Zn ×2 at 0.6279 0.4770 0.4867; neighbours 1 N at 1.90 Å
Zn ×2 at 0.9932 0.2135 0.1650; neighbours 1 N at 1.90 Å
Zn ×2 at 0.3473 0.1791 0.7502; neighbours 2 N at 1.88 Å
N ×2 at 0.1555 0.3885 0.7443; neighbours 5 Sr at 2.42–2.68 Å
N ×2 at 0.2295 0.5864 0.2046; neighbours 4 Sr at 2.41–2.50 Å
N ×2 at 0.6620 0.8731 0.8794; neighbours 5 Sr at 2.40–2.73 Å
N ×2 at 0.2959 0.1700 0.3725; neighbours 6 Sr at 2.49–3.38 Å
N ×2 at 0.3567 0.8555 0.9867; neighbours 6 Sr at 2.53–2.86 Å
N ×2 at 0.6318 0.1304 0.5255; neighbours 6 Sr at 2.54–2.81 Å
N ×2 at 0.0872 0.4025 0.0185; neighbours 1 N at 1.20 Å, 4 Sr at 2.61–3.17 Å
N ×2 at 0.9832 0.6502 0.5102; neighbours 1 N at 1.27 Å, 5 Sr at 2.48–3.01 Å
N ×2 at 0.2988 0.1322 0.8621; neighbours 1 Zn at 1.89 Å, 5 Sr at 2.55–2.86 Å
N ×2 at 0.6905 0.8543 0.3769; neighbours 1 Zn at 1.88 Å, 5 Sr at 2.60–3.07 Å
N ×2 at 0.5291 0.3963 0.1497; neighbours 1 Zn at 1.90 Å, 5 Sr at 2.48–2.68 Å
N ×2 at 0.3424 0.6029 0.6227; neighbours 1 Zn at 1.90 Å, 4 Sr at 2.45–2.75 Å
N ×2 at 0.6400 0.1235 0.2700; neighbours 6 Sr at 2.40–2.63 Å
N ×2 at 0.9828 0.3675 0.9820; neighbours 1 N at 1.20 Å, 4 Sr at 2.53–3.04 Å
N ×2 at 0.0689 0.6421 0.4577; neighbours 1 N at 1.27 Å, 5 Sr at 2.56–2.95 Å
N ×2 at 0.9602 0.3275 0.2512; neighbours 1 Zn at 1.90 Å, 4 Sr at 2.55–2.72 Å
Volume 236.3 Å³ per formula unit, formation energy -0.412 eV/atom


# Crystal structures (±0.05 eV per atom)

SrZn2N2
Space group P-3m1 (No. 164), 5 atoms in the conventional cell
Cell: a = 3.533 Å, c = 6.209 Å
Sr ×1 at 0.0000 0.0000 0.5000; neighbours 6 N at 2.66 Å
Zn ×2 at 0.6667 0.3333 0.1294; neighbours 4 N at 2.13–2.21 Å
N ×2 at 0.6667 0.3333 0.7741; neighbours 4 Zn at 2.13–2.21 Å, 3 Sr at 2.66 Å
Volume 67.1 Å³ per formula unit, formation energy -2.13 eV per formula unit
Same arrangement of atoms: CaAl2Sn2, Gd2SO2, Y2SO2, Ho2SeO2

---

SrZn2N2
Space group I4/mcm (No. 140), 20 atoms in the conventional cell
Cell: a = 6.576 Å, c = 7.142 Å
Sr ×4 at 0.0000 0.0000 0.7500; neighbours 8 N at 3.03 Å
Zn ×8 at 0.8692 0.3692 0.0000; neighbours 3 N at 1.88–1.98 Å, 1 Zn at 2.43 Å
N ×8 at 0.3327 0.8327 0.0000; neighbours 3 Zn at 1.88–1.98 Å, 4 Sr at 3.03 Å
Volume 77.2 Å³ per formula unit, formation energy -1.16 eV per formula unit